Relaxed crystal structures (calculated, ±1.2 kcal/mol per atom)

Ca3Al2P4
Space group C2/c (No. 15), 36 atoms in the conventional cell
Cell: a = 12.575 Å, b = 9.801 Å, c = 6.416 Å, β = 90.55 °
Ca ×8 at 0.8797 0.8710 0.0294; neighbours 6 P at 2.83–3.28 Å, 3 Al at 3.35–3.61 Å, 6 Ca at 3.56–4.12 Å
Ca ×4 at 0.0000 0.5991 0.7500; neighbours 6 P at 2.82–3.03 Å, 4 Al at 3.35–3.53 Å, 4 Ca at 3.56–3.75 Å
Al ×8 at 0.2036 0.3764 0.5888; neighbours 4 P at 2.34–2.41 Å, 1 Al at 2.97 Å, 5 Ca at 3.35–3.61 Å
P ×8 at 0.8867 0.8285 0.5231; neighbours 2 Al at 2.39–2.41 Å, 5 Ca at 2.95–3.28 Å
P ×8 at 0.1556 0.4138 0.9364; neighbours 2 Al at 2.34 Å, 4 Ca at 2.82–2.92 Å
Volume 197.7 Å³ per formula unit, formation energy −240 kcal/mol

Ca43Al16Pb13
Space group R-3m (No. 166), 216 atoms in the conventional cell
Cell: a = 11.537 Å, c = 56.442 Å
Ca ×18 at 0.0007 0.6674 0.8333; neighbours 2 Al at 3.18 Å, 2 Pb at 3.29 Å, 10 Ca at 3.83–4.01 Å
Ca ×18 at 0.3177 0.3177 0.0000; neighbours 2 Al at 3.21 Å, 3 Pb at 3.35–3.67 Å, 9 Ca at 3.61–4.21 Å
Ca ×18 at 0.7800 0.5599 0.8906; neighbours 2 Al at 3.16–3.18 Å, 2 Pb at 3.31 Å, 10 Ca at 3.91–4.01 Å
Ca ×18 at 0.4373 0.8747 0.7181; neighbours 2 Al at 3.22–3.23 Å, 3 Pb at 3.34–3.57 Å, 9 Ca at 3.60–4.12 Å
Ca ×18 at 0.1722 0.3443 0.7709; neighbours 3 Pb at 3.21–3.34 Å, 3 Al at 3.26–3.28 Å, 10 Ca at 3.65–4.23 Å
Ca ×18 at 0.5044 0.0088 0.9389; neighbours 3 Pb at 3.24–3.36 Å, 3 Al at 3.26–3.28 Å, 10 Ca at 3.63–4.20 Å
Ca ×6 at 0.3333 0.6667 0.8522; neighbours 3 Al at 3.27 Å, 3 Pb at 3.32 Å, 10 Ca at 3.68–4.23 Å
Ca ×6 at 0.0000 0.0000 0.6856; neighbours 3 Al at 3.27 Å, 3 Pb at 3.27 Å, 10 Ca at 3.59–4.17 Å
Ca ×6 at 0.0000 0.0000 0.7492; neighbours 6 Pb at 3.42–3.61 Å, 8 Ca at 3.59–3.68 Å
Ca ×3 at 0.6667 0.3333 0.8333; neighbours 12 Ca at 3.85–3.95 Å
Al ×18 at 0.4108 0.8216 0.8013; neighbours 3 Al at 2.68–2.70 Å, 6 Ca at 3.18–3.28 Å
Al ×18 at 0.7449 0.4897 0.9681; neighbours 3 Al at 2.68–2.71 Å, 6 Ca at 3.21–3.27 Å
Al ×6 at 0.3333 0.6667 0.7620; neighbours 3 Al at 2.70 Å, 6 Ca at 3.23–3.26 Å
Al ×6 at 0.6667 0.3333 0.9296; neighbours 3 Al at 2.68 Å, 6 Ca at 3.16–3.28 Å
Pb ×18 at 0.8534 0.1466 0.7866; neighbours 9 Ca at 3.29–3.61 Å
Pb ×18 at 0.1923 0.8077 0.9517; neighbours 9 Ca at 3.21–3.42 Å
Pb ×3 at 0.3333 0.6667 0.6667; neighbours 12 Ca at 3.57–3.67 Å
Volume 2168.5 Å³ per formula unit, formation energy −791 kcal/mol